Relaxed crystal structures (computed, ±0.9 kcal/mol per atom)

K2Na2MgTi2O6
Space group P1 (No. 1), 13 atoms in the conventional cell
Cell: a = 6.097 Å, b = 6.133 Å, c = 6.314 Å, α = 93.90 °, β = 91.61 °, γ = 115.51 °
K ×1; neighbours 7 O at 2.59–3.44 Å
K ×1; neighbours 5 O at 2.66–3.41 Å
Na ×1; neighbours 4 O at 2.28–2.34 Å
Na ×1; neighbours 4 O at 2.23–2.61 Å
Mg ×1; neighbours 4 O at 1.98–2.03 Å
Ti ×1; neighbours 4 O at 1.86–2.04 Å
Ti ×1; neighbours 5 O at 1.76–2.04 Å
O ×1; neighbours 1 Mg at 2.01 Å, 2 Ti at 2.01–2.04 Å, 1 Na at 2.28 Å, 1 K at 2.59 Å
O ×1; neighbours 2 Ti at 1.92–1.97 Å, 2 Na at 2.34–2.61 Å, 2 K at 2.69–3.16 Å
O ×1; neighbours 1 Ti at 1.76 Å, 2 Na at 2.30 Å, 2 K at 2.79–3.34 Å
O ×1; neighbours 2 Ti at 1.97–2.04 Å, 1 Mg at 1.98 Å, 1 Na at 2.26 Å, 1 K at 2.66 Å
O ×1; neighbours 1 Ti at 1.87 Å, 1 Mg at 2.03 Å, 1 Na at 2.28 Å, 3 K at 2.76–3.44 Å
O ×1; neighbours 1 Ti at 1.86 Å, 1 Mg at 2.02 Å, 1 Na at 2.23 Å, 3 K at 2.83–3.41 Å
Volume 212.2 Å³ per formula unit, formation energy -689 kcal/mol

---

Na2UI6
Space group Pn-3m (No. 224), 18 atoms in the conventional cell
Cell: a = 9.642 Å
Na ×4; neighbours 6 I at 3.46 Å
U ×2; neighbours 6 I at 2.98 Å
I ×12; neighbours 1 U at 2.98 Å, 2 Na at 3.46 Å
Volume 448.3 Å³ per formula unit, formation energy -243 kcal/mol